Crystal structure (computed, ±0.7 kcal/mol per atom)

### V2GeO4F2
Space group Pnma (No. 62), 36 atoms in the conventional cell
Cell: a = 9.369 Å, b = 8.939 Å, c = 4.865 Å
V ×8 at 0.8695 0.9153 0.9090; neighbours 2 F at 1.93–1.94 Å, 4 O at 1.95–2.05 Å
Ge ×4 at 0.5582 0.7500 0.1026; neighbours 4 O at 1.74–1.76 Å
O ×8 at 0.0052 0.9093 0.2124; neighbours 1 Ge at 1.76 Å, 2 V at 1.95–2.05 Å
O ×4 at 0.9662 0.7500 0.7133; neighbours 1 Ge at 1.76 Å, 2 V at 1.98 Å
O ×4 at 0.2420 0.7500 0.4492; neighbours 1 Ge at 1.74 Å, 2 V at 2.02 Å
F ×8 at 0.7475 0.9371 0.5888; neighbours 2 V at 1.93–1.94 Å
Volume 101.9 Å³ per formula unit, formation energy -538 kcal/mol